## Mixtures of solids and their lowest-energy products at 0 K (computed, from a machine-learned potential)

Ce2Se3 + Hg: no products of lower energy found

5 Y2Te3 + 10 Er = 10 ErTe + Y8Te3 + 2 YTe
Formation energies (kJ/mol): Y2Te3 -811.76; Er 0.00; ErTe -290.53; Y8Te3 -935.52; YTe -296.37.
ΔE = 10×(-290.53) + 1×(-935.52) + 2×(-296.37) − 5×(-811.76) − 10×(0.00) ≈ -375 ± 130 kJ/mol